## Crystal structures (computed, machine-learned potential, ±0.7 kcal/mol per atom)

### Na2ZrP2O11
Space group P1 (No. 1), 32 atoms in the conventional cell
Cell: a = 5.251 Å, b = 8.692 Å, c = 10.521 Å, α = 102.98 °, β = 93.06 °, γ = 90.75 °
Na ×1 at 0.9205 0.6651 0.7129; neighbours 5 O at 2.19–2.97 Å
Na ×1 at 0.4280 0.1820 0.8489; neighbours 7 O at 2.35–2.89 Å
Na ×1 at 0.0141 0.1959 0.3401; neighbours 6 O at 2.27–2.95 Å
Na ×1 at 0.5101 0.9253 0.3471; neighbours 6 O at 2.29–2.88 Å
Zr ×1 at 0.9674 0.0363 0.9873; neighbours 6 O at 2.00–2.11 Å
Zr ×1 at 0.4552 0.5719 0.0860; neighbours 6 O at 2.03–2.11 Å
P ×1 at 0.4419 0.8089 0.8531; neighbours 4 O at 1.49–1.56 Å
P ×1 at 0.9868 0.8058 0.2181; neighbours 4 O at 1.51–1.54 Å
P ×1 at 0.5016 0.2239 0.1798; neighbours 4 O at 1.51–1.55 Å
P ×1 at 0.9226 0.3870 0.8890; neighbours 4 O at 1.49–1.56 Å
O ×1 at 0.6376 0.9509 0.8796; neighbours 1 P at 1.56 Å, 1 Zr at 2.05 Å, 1 Na at 2.38 Å
O ×1 at 0.1751 0.8847 0.8488; neighbours 1 P at 1.56 Å, 1 Zr at 2.10 Å, 2 Na at 2.45–2.89 Å
O ×1 at 0.4639 0.7338 0.9719; neighbours 1 P at 1.53 Å, 1 Zr at 2.05 Å
O ×1 at 0.4851 0.6980 0.7265; neighbours 1 P at 1.49 Å, 2 Na at 2.32–2.97 Å
O ×1 at 0.2433 0.7231 0.2251; neighbours 1 P at 1.54 Å, 1 Zr at 2.11 Å, 1 Na at 2.33 Å
O ×1 at 0.7651 0.6850 0.2013; neighbours 1 P at 1.53 Å, 1 Zr at 2.07 Å, 1 Na at 2.71 Å
O ×1 at 0.9809 0.8737 0.0947; neighbours 1 P at 1.54 Å, 1 Zr at 2.00 Å
O ×1 at 0.9621 0.9356 0.3384; neighbours 1 P at 1.51 Å, 3 Na at 2.27–2.88 Å
O ×1 at 0.3113 0.1448 0.0661; neighbours 1 P at 1.55 Å, 1 Zr at 2.07 Å, 1 Na at 2.49 Å
O ×1 at 0.7739 0.1804 0.1361; neighbours 1 P at 1.55 Å, 1 Zr at 2.09 Å, 1 Na at 2.41 Å
O ×1 at 0.4759 0.4033 0.1998; neighbours 1 P at 1.53 Å, 1 Zr at 2.09 Å
O ×1 at 0.4533 0.1696 0.3030; neighbours 1 P at 1.51 Å, 3 Na at 2.29–2.95 Å
O ×1 at 0.6571 0.4170 0.9465; neighbours 1 P at 1.55 Å, 1 Zr at 2.10 Å, 1 Na at 2.35 Å
O ×1 at 0.1256 0.4718 0.9932; neighbours 1 P at 1.54 Å, 1 Zr at 2.03 Å
O ×1 at 0.9635 0.2063 0.8725; neighbours 1 P at 1.56 Å, 1 Zr at 2.11 Å, 2 Na at 2.47–2.81 Å
O ×1 at 0.9405 0.4328 0.7616; neighbours 1 P at 1.49 Å, 1 Na at 2.19 Å
O ×1 at 0.8016 0.4788 0.3965; neighbours 1 Na at 2.67 Å
O ×1 at 0.9024 0.9282 0.6117; neighbours 1 O at 1.20 Å, 1 Na at 2.73 Å
O ×1 at 0.7090 0.9941 0.5924; neighbours 1 O at 1.20 Å, 1 Na at 2.67 Å
O ×1 at 0.3768 0.3640 0.6114; neighbours 2 O at 1.25–1.27 Å
O ×1 at 0.2574 0.4111 0.5215; neighbours 1 O at 1.25 Å, 1 Na at 2.62 Å
O ×1 at 0.3213 0.2247 0.6211; neighbours 1 O at 1.27 Å, 1 Na at 2.54 Å
Volume 233.5 Å³ per formula unit, formation energy -804 kcal/mol

---

### Na2ZrP2O11
Space group P1 (No. 1), 32 atoms in the conventional cell
Cell: a = 5.269 Å, b = 8.737 Å, c = 10.607 Å, α = 104.95 °, β = 91.91 °, γ = 90.18 °
Na ×1 at 0.9588 0.6629 0.7228; neighbours 5 O at 2.21–3.01 Å
Na ×1 at 0.4978 0.1971 0.8592; neighbours 7 O at 2.40–2.90 Å
Na ×1 at 0.0352 0.2197 0.3420; neighbours 6 O at 2.24–2.96 Å
Na ×1 at 0.5024 0.9501 0.3458; neighbours 6 O at 2.29–2.80 Å
Zr ×1 at 0.9984 0.0439 0.9891; neighbours 6 O at 2.01–2.10 Å
Zr ×1 at 0.5019 0.5882 0.0908; neighbours 6 O at 2.04–2.09 Å
P ×1 at 0.4767 0.8130 0.8603; neighbours 4 O at 1.49–1.56 Å
P ×1 at 0.0027 0.8263 0.2212; neighbours 4 O at 1.51–1.54 Å
P ×1 at 0.5250 0.2406 0.1823; neighbours 4 O at 1.51–1.55 Å
P ×1 at 0.9977 0.3923 0.8909; neighbours 4 O at 1.49–1.56 Å
O ×1 at 0.6725 0.9527 0.8838; neighbours 1 P at 1.56 Å, 1 Zr at 2.06 Å, 1 Na at 2.40 Å
O ×1 at 0.2119 0.8894 0.8494; neighbours 1 P at 1.56 Å, 1 Zr at 2.09 Å, 1 Na at 2.45 Å
O ×1 at 0.4811 0.7516 0.9835; neighbours 1 P at 1.53 Å, 1 Zr at 2.04 Å
O ×1 at 0.5295 0.6899 0.7386; neighbours 1 P at 1.49 Å, 2 Na at 2.28–3.01 Å
O ×1 at 0.2261 0.7117 0.2120; neighbours 1 P at 1.54 Å, 1 Zr at 2.08 Å, 1 Na at 2.61 Å
O ×1 at 0.7513 0.7378 0.2252; neighbours 1 P at 1.54 Å, 1 Zr at 2.09 Å, 1 Na at 2.39 Å
O ×1 at 0.9962 0.8846 0.0958; neighbours 1 P at 1.54 Å, 1 Zr at 2.01 Å
O ×1 at 0.0329 0.9632 0.3407; neighbours 1 P at 1.51 Å, 3 Na at 2.24–2.80 Å
O ×1 at 0.3349 0.1565 0.0711; neighbours 1 P at 1.55 Å, 1 Zr at 2.08 Å, 1 Na at 2.54 Å
O ×1 at 0.7963 0.1924 0.1375; neighbours 1 P at 1.55 Å, 1 Zr at 2.09 Å, 1 Na at 2.43 Å
O ×1 at 0.5021 0.4199 0.1999; neighbours 1 P at 1.53 Å, 1 Zr at 2.09 Å
O ×1 at 0.4763 0.1953 0.3072; neighbours 1 P at 1.51 Å, 3 Na at 2.29–2.96 Å
O ×1 at 0.7980 0.4755 0.9874; neighbours 1 P at 1.54 Å, 1 Zr at 2.04 Å, 1 Na at 2.90 Å
O ×1 at 0.2649 0.4370 0.9543; neighbours 1 P at 1.54 Å, 1 Zr at 2.07 Å, 1 Na at 2.43 Å
O ×1 at 0.9654 0.2114 0.8787; neighbours 1 P at 1.56 Å, 1 Zr at 2.10 Å, 2 Na at 2.47–2.82 Å
O ×1 at 0.9692 0.4263 0.7609; neighbours 1 P at 1.49 Å, 1 Na at 2.21 Å
O ×1 at 0.8119 0.4911 0.4050; neighbours 1 Na at 2.59 Å
O ×1 at 0.3559 0.8440 0.5377; neighbours 1 O at 1.20 Å, 1 Na at 2.58 Å
O ×1 at 0.1686 0.7632 0.5306; neighbours 1 O at 1.20 Å, 1 Na at 2.69 Å
O ×1 at 0.4187 0.3621 0.6185; neighbours 2 O at 1.25–1.27 Å
O ×1 at 0.2781 0.4053 0.5369; neighbours 1 O at 1.25 Å, 1 Na at 2.57 Å
O ×1 at 0.3926 0.2190 0.6232; neighbours 1 O at 1.27 Å, 1 Na at 2.60 Å
Volume 235.7 Å³ per formula unit, formation energy -803 kcal/mol

---

### NaZrP2O9
Space group P2_1/c (No. 14), 52 atoms in the conventional cell
Cell: a = 8.913 Å, b = 5.392 Å, c = 16.087 Å, β = 94.24 °
Na ×4 at 0.3488 0.0550 0.2827; neighbours 5 O at 2.24–2.57 Å
Zr ×4 at 0.2523 0.2620 0.9887; neighbours 6 O at 2.01–2.17 Å
P ×4 at 0.9257 0.2454 0.0989; neighbours 4 O at 1.50–1.68 Å
P ×4 at 0.4017 0.7574 0.1041; neighbours 4 O at 1.49–1.55 Å
O ×4 at 0.0398 0.2478 0.0351; neighbours 1 P at 1.50 Å, 1 Zr at 2.09 Å
O ×4 at 0.8397 0.4838 0.1065; neighbours 1 P at 1.51 Å, 1 Zr at 2.17 Å, 1 Na at 2.57 Å
O ×4 at 0.8283 0.0180 0.0961; neighbours 1 P at 1.50 Å, 1 Zr at 2.12 Å
O ×4 at 0.2974 0.5567 0.0635; neighbours 1 P at 1.54 Å, 1 Zr at 2.02 Å
O ×4 at 0.4394 0.2921 0.9258; neighbours 1 P at 1.55 Å, 1 Zr at 2.02 Å, 1 Na at 2.52 Å
O ×4 at 0.3464 0.0099 0.0684; neighbours 1 P at 1.54 Å, 1 Zr at 2.01 Å
O ×4 at 0.0260 0.2416 0.1917; neighbours 1 O at 1.33 Å, 1 P at 1.68 Å
O ×4 at 0.5888 0.2498 0.3030; neighbours 1 P at 1.49 Å, 2 Na at 2.24–2.38 Å
O ×4 at 0.1196 0.0490 0.1930; neighbours 1 O at 1.33 Å, 1 Na at 2.41 Å
Volume 192.8 Å³ per formula unit, formation energy -733 kcal/mol